Lowest-energy products of mixtures of solids, 0 K (computed)

3 ZnO + 2 Sc ⟶ 3 Zn + Sc2O3
Formation energies (kcal/mol): ZnO -84; Sc 0; Zn 0; Sc2O3 -459.
ΔE = 3×(0) + 1×(-459) − 3×(-84) − 2×(0) = -207 ± 4 kcal/mol

VF5 + Fe ⟶ FeF2 + VF3
Formation energies (kcal/mol): VF5 -361; Fe 0; FeF2 -171; VF3 -292.
ΔE = 1×(-171) + 1×(-292) − 1×(-361) − 1×(0) = -102 ± 3 kcal/mol


Reaction energies between solids at 0 K

3 ZnO + La2S3 → 3 ZnS + La2O3   -139 ± 20 kJ/mol
2 Ag3N + La2O3 → 3 Ag2O + 2 LaN   506 ± 40 kJ/mol
MgI2 + BaCl2 → MgCl2 + BaI2   -21 ± 4 kJ/mol


3 ZnO + 2 GaCl3 -> 3 ZnCl2 + Ga2O3   -62 ± 5 kcal/mol
4 ScN + 3 HfI4 -> 4 ScI3 + Hf3N4   -14 ± 18 kcal/mol
2 AgCl + BeO -> Ag2O + BeCl2   79 ± 2 kcal/mol
3 SrSe + Gd2O3 -> 3 SrO + Gd2Se3   94 ± 8 kcal/mol
2 MgF2 + HfO2 -> 2 MgO + HfF4   55 ± 3 kcal/mol
2 CaTe + ZrF4 -> 2 CaF2 + ZrTe2   -27 ± 6 kcal/mol
Zn3N2 + 2 GaF3 -> 3 ZnF2 + 2 GaN   -69 ± 10 kcal/mol
4 AlF3 + 3 ZrI4 -> 4 AlI3 + 3 ZrF4   140 ± 5 kcal/mol
2 Gd2S3 + Hf3N4 -> 4 GdN + 3 HfS2   145 ± 13 kcal/mol
3 BaF2 + Ga2Se3 -> 3 BaSe + 2 GaF3   82 ± 10 kcal/mol